# Relaxed crystal structures (computed, machine-learned potential, ±0.7 kcal/mol per atom)

LiFe2F7
Space group Pna2_1 (No. 33), 40 atoms in the conventional cell
Cell: a = 10.037 Å, b = 7.405 Å, c = 7.672 Å
Li ×4 at 0.1741 0.9183 0.6299; neighbours 4 F at 1.81–1.93 Å
Fe ×4 at 0.1233 0.5144 0.7646; neighbours 5 F at 1.80–1.93 Å
Fe ×4 at 0.1023 0.8046 0.0442; neighbours 6 F at 1.81–2.15 Å
F ×4 at 0.9907 0.3462 0.7191; neighbours 2 Fe at 1.86–1.98 Å
F ×4 at 0.9956 0.6756 0.8697; neighbours 2 Fe at 1.93–1.96 Å
F ×4 at 0.1640 0.6670 0.5902; neighbours 1 Fe at 1.80 Å, 1 Li at 1.89 Å
F ×4 at 0.9911 0.9927 0.0869; neighbours 1 Li at 1.81 Å, 1 Fe at 1.81 Å
F ×4 at 0.2026 0.5549 0.9896; neighbours 2 Fe at 1.92–2.15 Å, 1 Li at 1.93 Å
F ×4 at 0.2980 0.4004 0.3666; neighbours 1 Fe at 1.83 Å, 1 Li at 1.84 Å
F ×4 at 0.2621 0.3453 0.7189; neighbours 2 Fe at 1.91–1.93 Å
Volume 142.6 Å³ per formula unit, formation energy -599 kcal/mol

LiFeF3
Space group Pnma (No. 62), 20 atoms in the conventional cell
Cell: a = 5.203 Å, b = 7.759 Å, c = 5.185 Å
Li ×4 at 0.4828 0.7500 0.9772; neighbours 4 F at 1.90–2.00 Å
Fe ×4 at 0.5000 0.0000 0.5000; neighbours 6 F at 1.98–2.14 Å
F ×4 at 0.3854 0.2500 0.3677; neighbours 2 Li at 1.91–2.00 Å, 2 Fe at 2.14 Å
F ×8 at 0.3280 0.0766 0.8451; neighbours 1 Li at 1.90 Å, 2 Fe at 1.98–2.09 Å
Volume 52.3 Å³ per formula unit, formation energy -314 kcal/mol


# LiFe2F9 polymorphs (±1.9 kcal/mol)

A) P1, 151.7 Å³ per formula unit, relative energy 5.2 kcal/mol; a = 7.013 Å, b = 7.042 Å, c = 7.812 Å, α = 93.2 °, β = 113.3 °, γ = 116.7 °
   Li: 4 to 6 F at 1.88–2.19 Å
   Fe: 6 F at 1.70–2.07 Å
   F: 1 to 2 Fe at 1.70–2.07 Å, 0 to 1 Li at 1.88–2.19 Å

B) P-1, 173.2 Å³ per formula unit, relative energy 23.1 kcal/mol; a = 5.337 Å, b = 7.393 Å, c = 9.037 Å, α = 84.8 °, β = 77.3 °, γ = 88.9 °
   Li: 6 F at 1.87–2.22 Å
   Fe: 6 F at 1.73–2.20 Å
   F: 1 to 2 Fe at 1.73–2.20 Å, 0 to 1 Li at 1.87–2.22 Å

C) P-1, 149.9 Å³ per formula unit, relative energy 0.0 kcal/mol; a = 5.644 Å, b = 7.127 Å, c = 8.744 Å, α = 103.9 °, β = 100.5 °, γ = 112.7 °
   Li: 5 F at 1.87–2.02 Å
   Fe: 6 F at 1.69–1.98 Å
   F: 1 to 2 Fe at 1.69–1.98 Å, 0 to 2 Li at 1.87–2.02 Å


# Relaxed crystal structure (±0.03 eV/atom)

### LiFeF4
Space group Pbca (No. 61), 48 atoms in the conventional cell
Cell: a = 7.356 Å, b = 8.209 Å, c = 10.386 Å
Li ×8 at 0.7196 0.1501 0.5559; neighbours 4 F at 1.80–2.07 Å
Fe ×8 at 0.0697 0.0494 0.2578; neighbours 5 F at 1.83–2.03 Å
F ×8 at 0.8318 0.0383 0.1829; neighbours 2 Fe at 1.92–2.03 Å, 1 Li at 2.07 Å
F ×8 at 0.9472 0.1309 0.6383; neighbours 1 Fe at 1.84 Å, 1 Li at 1.89 Å
F ×8 at 0.6714 0.0575 0.4030; neighbours 1 Li at 1.80 Å, 1 Fe at 1.83 Å
F ×8 at 0.5434 0.2258 0.1363; neighbours 1 Fe at 1.83 Å, 1 Li at 1.85 Å
Volume 78.4 Å³ per formula unit, formation energy -2.682 eV/atom